# Polymorphs of MgYb2Ti2O6 (calculated, from a machine-learned potential, ±1.7 kcal/mol)

1) R-3, 130.4 Å³ per formula unit, energy above the lowest 6.8 kcal/mol; a = 5.445 Å, c = 15.240 Å
   Yb (0.667, 0.333, 0.963): 6 O at 2.31–2.51 Å
   Mg (0.000, 0.000, 0.000): 6 O at 2.08 Å
   Ti (0.000, 0.000, 0.827): 6 O at 2.04–2.11 Å
   O (0.260, 0.327, 0.915): 2 Ti at 2.04–2.11 Å, 1 Mg at 2.08 Å, 2 Yb at 2.31–2.51 Å

2) R3, 129.4 Å³ per formula unit, energy above the lowest 0.0 kcal/mol; a = 5.480 Å, c = 14.918 Å
   Yb (0.333, 0.667, 0.013): 6 O at 2.31–2.42 Å
   Yb (0.333, 0.667, 0.270): 6 O at 2.30–2.51 Å
   Mg (0.667, 0.333, 0.139): 6 O at 2.06–2.13 Å
   Ti (0.000, 0.000, 0.145): 6 O at 2.07–2.10 Å, 1 Ti at 2.43 Å
   Ti (0.667, 0.333, 0.316): 6 O at 2.01–2.09 Å, 1 Ti at 2.43 Å
   O (0.738, 0.065, 0.060): 2 Ti at 2.01–2.07 Å, 1 Mg at 2.06 Å, 2 Yb at 2.31–2.51 Å
   O (0.337, 0.074, 0.229): 2 Ti at 2.09 Å, 1 Mg at 2.13 Å, 2 Yb at 2.30–2.42 Å

3) R-3, 133.8 Å³ per formula unit, energy above the lowest 30.6 kcal/mol; a = 5.317 Å, c = 16.396 Å
   Yb (0.667, 0.333, 0.662): 6 O at 2.32–2.45 Å
   Mg (0.000, 0.000, 0.500): 6 O at 2.08 Å
   Ti (0.667, 0.333, 0.485): 6 O at 2.02–2.19 Å
   O (0.324, 0.338, 0.433): 2 Ti at 2.02–2.19 Å, 1 Mg at 2.08 Å, 2 Yb at 2.32–2.45 Å

---

# Polymorphs of MgYb3 (±0.6 kcal/mol)

a) Pm-3m, 138.1 Å³ per formula unit, energy above the lowest 1.0 kcal/mol
   Yb: 4 Mg at 3.65 Å, 8 Yb at 3.65 Å
   Mg: 12 Yb at 3.65 Å

b) I4/mmm, 138.4 Å³ per formula unit, energy above the lowest 1.7 kcal/mol
   Yb: 8 Yb at 3.64 Å, 4 Mg at 3.70 Å
   Yb: 4 Mg at 3.64 Å, 8 Yb at 3.64–3.70 Å
   Mg: 12 Yb at 3.64–3.70 Å

c) P6_3/mmc, 138.0 Å³ per formula unit, energy above the lowest 0.0 kcal/mol
   Yb: 8 Yb at 3.59–3.73 Å, 4 Mg at 3.62–3.66 Å
   Mg: 12 Yb at 3.62–3.66 Å

d) Fm-3m, 136.7 Å³ per formula unit, energy above the lowest 1.3 kcal/mol
   Yb: 4 Mg at 3.54 Å, 10 Yb at 3.54–4.09 Å
   Yb: 8 Yb at 3.54 Å, 6 Mg at 4.09 Å
   Mg: 14 Yb at 3.54–4.09 Å

---

# Polymorphs of MgZn (±1.3 kJ/mol)

1) P3m1, 37.1 Å³ per formula unit, relative energy 15.7 kJ/mol
   Mg: 6 Zn at 2.86 Å, 6 Mg at 3.07 Å
   Mg: 3 Zn at 2.86 Å, 9 Mg at 3.07–3.18 Å
   Mg: 3 Zn at 2.85 Å, 9 Mg at 3.07–3.18 Å
   Zn: 6 Mg at 2.86 Å
   Zn: 3 Zn at 2.68 Å, 3 Mg at 2.85 Å
   Zn: 3 Zn at 2.68 Å, 3 Mg at 2.86 Å

2) R-3m, 37.3 Å³ per formula unit, relative energy 16.1 kJ/mol
   Mg: 6 Zn at 2.88 Å, 6 Mg at 3.08 Å
   Zn: 6 Mg at 2.88 Å

3) Amm2, 36.4 Å³ per formula unit, relative energy 14.2 kJ/mol
   Mg: 4 Zn at 2.87–2.94 Å, 8 Mg at 2.98–3.06 Å
   Mg: 8 Zn at 2.83–2.99 Å, 4 Mg at 3.03–3.06 Å
   Mg: 6 Zn at 2.85–3.00 Å, 6 Mg at 2.98–3.06 Å
   Zn: 6 Mg at 2.84–2.87 Å, 4 Zn at 2.99 Å
   Zn: 2 Zn at 2.85 Å, 8 Mg at 2.94–3.00 Å
   Zn: 4 Mg at 2.83–2.88 Å, 6 Zn at 2.85–2.99 Å

4) C2/m, 36.8 Å³ per formula unit, relative energy 13.4 kJ/mol
   Mg: 5 Zn at 2.78–3.02 Å, 7 Mg at 3.09–3.21 Å
   Mg: 4 Zn at 2.92 Å, 8 Mg at 3.14–3.21 Å
   Zn: 4 Zn at 2.70–2.79 Å, 5 Mg at 2.89–3.02 Å
   Zn: 4 Zn at 2.70 Å, 4 Mg at 2.78 Å

5) Amm2, 35.7 Å³ per formula unit, relative energy 4.3 kJ/mol
   Mg: 8 Zn at 2.85–3.14 Å, 4 Mg at 2.99–3.08 Å
   Mg: 8 Zn at 2.79–2.94 Å, 4 Mg at 3.08 Å
   Mg: 6 Zn at 2.91–2.93 Å, 6 Mg at 2.99–3.08 Å
   Zn: 2 Zn at 2.80 Å, 8 Mg at 2.91–3.14 Å
   Zn: 4 Zn at 2.80–2.93 Å, 6 Mg at 2.84–2.86 Å
   Zn: 8 Mg at 2.79–2.93 Å, 2 Zn at 2.93 Å

6) P-3m1, 37.2 Å³ per formula unit, relative energy 16.5 kJ/mol
   Mg: 3 Zn at 2.85 Å, 9 Mg at 3.07–3.18 Å
   Zn: 3 Zn at 2.68 Å, 3 Mg at 2.85 Å

7) R-3m, 36.1 Å³ per formula unit, relative energy 0.0 kJ/mol
   Mg: 9 Zn at 3.10–3.24 Å, 7 Mg at 3.11–3.29 Å
   Mg: 6 Zn at 2.71 Å, 6 Mg at 3.11 Å
   Zn: 4 Zn at 2.64 Å, 8 Mg at 2.71–3.24 Å

8) C2/m, 36.2 Å³ per formula unit, relative energy 5.2 kJ/mol
   Mg: 7 Zn at 2.88–2.94 Å, 6 Mg at 3.03–3.33 Å
   Zn: 4 Zn at 2.69–3.03 Å, 7 Mg at 2.88–2.94 Å